Relaxed crystal structures (computed, from a machine-learned potential, ±0.05 eV per atom)

### SmCr2Si2
Space group I4/mmm (No. 139), 10 atoms in the conventional cell
Cell: a = 3.921 Å, c = 10.743 Å
Sm ×2 at 0.0000 0.0000 0.0000; neighbours 8 Si at 3.03 Å, 8 Cr at 3.33 Å, 4 Sm at 3.92 Å
Cr ×4 at 0.0000 0.5000 0.2500; neighbours 4 Si at 2.44 Å, 4 Cr at 2.77 Å, 4 Sm at 3.33 Å
Si ×4 at 0.0000 0.0000 0.3855; neighbours 4 Cr at 2.44 Å, 1 Si at 2.46 Å, 4 Sm at 3.03 Å
Volume 82.6 Å³ per formula unit, formation energy -2.33 eV per formula unit

### Ta3Cr8Si8
Space group Pnma (No. 62), 76 atoms in the conventional cell
Cell: a = 13.057 Å, b = 4.815 Å, c = 15.680 Å
Ta ×4 at 0.0645 0.2500 0.6953; neighbours 7 Si at 2.56–2.67 Å, 9 Cr at 2.88–3.26 Å
Ta ×4 at 0.3649 0.2500 0.5416; neighbours 7 Si at 2.53–2.67 Å, 7 Cr at 2.99–3.23 Å, 2 Ta at 3.05 Å
Ta ×4 at 0.2505 0.2500 0.9714; neighbours 7 Si at 2.63–2.71 Å, 8 Cr at 2.93–3.30 Å, 2 Ta at 3.05 Å
Cr ×8 at 0.3672 0.9942 0.8285; neighbours 6 Cr at 2.35–2.97 Å, 5 Si at 2.43–2.46 Å, 2 Ta at 2.88–2.98 Å
Cr ×8 at 0.0603 0.0099 0.8780; neighbours 4 Cr at 2.31–2.92 Å, 6 Si at 2.48–2.58 Å, 4 Ta at 3.02–3.11 Å
Cr ×4 at 0.1372 0.2500 0.1547; neighbours 6 Si at 2.38–2.58 Å, 5 Cr at 2.71–2.97 Å, 3 Ta at 2.99–3.23 Å
Cr ×4 at 0.4551 0.2500 0.0950; neighbours 6 Si at 2.37–2.75 Å, 6 Cr at 2.61–3.07 Å, 3 Ta at 2.89–3.30 Å
Cr ×4 at 0.1243 0.2500 0.4934; neighbours 6 Si at 2.44–2.73 Å, 5 Cr at 2.61–3.07 Å, 4 Ta at 2.93–3.26 Å
Cr ×4 at 0.3119 0.2500 0.2479; neighbours 6 Si at 2.37–2.58 Å, 6 Cr at 2.71–3.04 Å, 2 Ta at 3.01 Å
Si ×8 at 0.2115 0.0006 0.6173; neighbours 4 Cr at 2.39–2.55 Å, 2 Si at 2.40 Å, 3 Ta at 2.57–2.63 Å
Si ×4 at 0.2095 0.2500 0.8052; neighbours 6 Cr at 2.43–2.58 Å, 2 Ta at 2.56–2.66 Å
Si ×4 at 0.4098 0.2500 0.6988; neighbours 6 Cr at 2.44–2.58 Å, 2 Ta at 2.53–2.61 Å
Si ×4 at 0.0506 0.2500 0.0180; neighbours 5 Cr at 2.42–2.51 Å, 4 Ta at 2.60–2.71 Å
Si ×4 at 0.4536 0.2500 0.9437; neighbours 8 Cr at 2.37–2.75 Å, 2 Ta at 2.62–2.69 Å
Si ×4 at 0.2745 0.2500 0.3959; neighbours 6 Cr at 2.37–2.51 Å, 3 Ta at 2.57–2.70 Å
Si ×4 at 0.4967 0.2500 0.2486; neighbours 7 Cr at 2.38–2.50 Å, 2 Ta at 2.67 Å
Volume 246.4 Å³ per formula unit, formation energy -7.64 eV per formula unit

### Ta4Cr7Si8
Space group Pnma (No. 62), 76 atoms in the conventional cell
Cell: a = 13.157 Å, b = 4.842 Å, c = 15.833 Å
Ta ×4 at 0.5679 0.7500 0.8014; neighbours 7 Si at 2.55–2.70 Å, 2 Ta at 2.95 Å, 7 Cr at 2.95–3.27 Å
Ta ×4 at 0.8660 0.7500 0.9589; neighbours 7 Si at 2.55–2.68 Å, 7 Cr at 3.00–3.23 Å, 2 Ta at 3.07 Å
Ta ×4 at 0.7520 0.7500 0.5264; neighbours 7 Si at 2.66–2.74 Å, 7 Cr at 2.93–3.25 Å, 3 Ta at 3.07–3.29 Å
Ta ×4 at 0.9558 0.7500 0.4060; neighbours 6 Si at 2.51–2.75 Å, 6 Cr at 2.67–3.11 Å, 5 Ta at 2.95–4.01 Å
Cr ×4 at 0.8114 0.7500 0.2507; neighbours 6 Si at 2.39–2.61 Å, 5 Cr at 2.77–2.94 Å, 3 Ta at 3.00–3.11 Å
Cr ×8 at 0.8666 0.4922 0.6753; neighbours 5 Cr at 2.35–2.98 Å, 5 Si at 2.42–2.49 Å, 3 Ta at 2.91–3.06 Å
Cr ×4 at 0.6345 0.7500 0.3456; neighbours 6 Si at 2.34–2.59 Å, 5 Cr at 2.77–2.94 Å, 3 Ta at 3.01–3.25 Å
Cr ×8 at 0.5623 0.5101 0.6200; neighbours 4 Cr at 2.32–2.94 Å, 6 Si at 2.48–2.59 Å, 4 Ta at 3.00–3.13 Å
Cr ×4 at 0.6261 0.7500 0.0024; neighbours 6 Si at 2.50–2.81 Å, 7 Ta at 2.67–3.27 Å, 2 Cr at 2.98 Å
Si ×4 at 0.5510 0.7500 0.4817; neighbours 5 Cr at 2.42–2.53 Å, 4 Ta at 2.61–2.74 Å
Si ×8 at 0.7169 0.5037 0.8799; neighbours 3 Cr at 2.37–2.57 Å, 2 Si at 2.38–2.46 Å, 4 Ta at 2.61–2.66 Å
Si ×4 at 0.9131 0.7500 0.8027; neighbours 6 Cr at 2.45–2.59 Å, 2 Ta at 2.55–2.62 Å
Si ×4 at 0.7723 0.7500 0.1030; neighbours 6 Cr at 2.39–2.53 Å, 3 Ta at 2.59–2.73 Å
Si ×4 at 0.9517 0.7500 0.5646; neighbours 5 Cr at 2.43–2.81 Å, 5 Ta at 2.51–2.75 Å
Si ×4 at 0.9957 0.7500 0.2467; neighbours 6 Cr at 2.34–2.49 Å, 3 Ta at 2.58–2.70 Å
Si ×4 at 0.7104 0.7500 0.6924; neighbours 6 Cr at 2.42–2.61 Å, 2 Ta at 2.55–2.69 Å
Volume 252.1 Å³ per formula unit, formation energy -8.27 eV per formula unit